Crystal structures (calculated, from a machine-learned potential, ±0.05 eV/atom)

Pr2Fe15Al2
Space group R-3m (No. 166), 57 atoms in the conventional cell
Cell: a = 8.559 Å, c = 12.687 Å
Pr ×6 at 0.3333 0.6667 0.3198
Al ×6 at 0.3333 0.6667 0.5646
Fe ×9 at 0.8333 0.1667 0.1667
Fe ×18 at 0.2916 0.2916 0.0000
Fe ×18 at 0.1656 0.8344 0.1757
Volume 268.3 Å³ per formula unit, formation energy -0.018 eV/atom

PrFe2Al10
Space group Cmcm (No. 63), 52 atoms in the conventional cell
Cell: a = 8.931 Å, b = 10.170 Å, c = 9.022 Å
Pr ×4 at 0.5000 0.6232 0.2500
Al ×8 at 0.5000 0.8754 0.0491
Al ×8 at 0.2281 0.0000 0.0000
Al ×8 at 0.5000 0.6606 0.5983
Al ×8 at 0.7275 0.8607 0.2500
Al ×8 at 0.3499 0.1286 0.2500
Fe ×8 at 0.2500 0.2500 0.0000
Volume 204.9 Å³ per formula unit, formation energy -0.349 eV/atom

Pr3AlFeS7
Space group P6_3 (No. 173), 24 atoms in the conventional cell
Cell: a = 9.962 Å, c = 5.942 Å
Pr ×6 at 0.1411 0.3738 0.7441
Al ×2 at 0.3333 0.6667 0.1646
Fe ×2 at 0.0000 0.0000 0.5282
S ×6 at 0.0906 0.2366 0.2855
S ×6 at 0.4204 0.5177 0.0163
S ×2 at 0.3333 0.6667 0.5343
Volume 255.3 Å³ per formula unit, formation energy -1.908 eV/atom

FePtAl2
Space group I-4m2 (No. 119), 8 atoms in the conventional cell
Cell: a = 3.652 Å, c = 8.155 Å
Al ×2 at 0.5000 0.5000 0.0000
Al ×2 at 0.0000 0.5000 0.2500
Fe ×2 at 0.0000 0.0000 0.0000
Pt ×2 at 0.5000 0.0000 0.2500
Volume 54.4 Å³ per formula unit, formation energy -0.535 eV/atom

FeRhAl2
Space group Fm-3m (No. 225), 16 atoms in the conventional cell
Cell: a = 5.849 Å
Al ×8 at 0.7500 0.2500 0.2500
Fe ×4 at 0.0000 0.5000 0.0000
Rh ×4 at 0.0000 0.0000 0.0000
Volume 50.0 Å³ per formula unit, formation energy -0.672 eV/atom

FeRh2Al
Space group Fm-3m (No. 225), 16 atoms in the conventional cell
Cell: a = 5.954 Å
Al ×4 at 0.5000 0.0000 0.0000
Fe ×4 at 0.5000 0.0000 0.5000
Rh ×8 at 0.2500 0.7500 0.7500
Volume 52.8 Å³ per formula unit, formation energy -0.636 eV/atom

* * *

Crystal structures (±0.05 eV per atom)

### Al2FeS4
Space group R-3m (No. 166), 21 atoms in the conventional cell
Cell: a = 3.640 Å, c = 36.339 Å
Al ×6 at 0.0000 0.0000 0.7626
Fe ×3 at 0.3333 0.6667 0.6667
S ×6 at 0.0000 0.0000 0.8776
S ×6 at 0.3333 0.6667 0.9635
Volume 139.0 Å³ per formula unit, formation energy −7.52 eV per formula unit

### ScFe4Al8
Space group I4/mmm (No. 139), 26 atoms in the conventional cell
Cell: a = 8.601 Å, c = 4.990 Å
Sc ×2 at 0.0000 0.0000 0.0000
Al ×8 at 0.6635 0.0000 0.0000
Al ×8 at 0.2182 0.0000 0.5000
Fe ×8 at 0.2500 0.2500 0.7500
Volume 184.6 Å³ per formula unit, formation energy −4.87 eV per formula unit

### ScFe6Al6
Space group Immm (No. 71), 26 atoms in the conventional cell
Cell: a = 4.953 Å, b = 8.436 Å, c = 8.552 Å
Sc ×2 at 0.0000 0.5000 0.0000
Al ×4 at 0.0000 0.5000 0.3432
Al ×4 at 0.5000 0.6680 0.5000
Al ×4 at 0.5000 0.5000 0.8159
Fe ×8 at 0.2500 0.2500 0.7500
Fe ×4 at 0.0000 0.2402 0.5000
Volume 178.7 Å³ per formula unit, formation energy −4.44 eV per formula unit

### Fe2Al3Si
Space group Fd-3m (No. 227), 96 atoms in the conventional cell, origin choice 2
Cell: a = 10.730 Å
Al ×48 at 0.8750 0.8750 0.6742
Fe ×32 at 0.2852 0.9648 0.9648
Si ×16 at 0.0000 0.7500 0.2500
Volume 77.2 Å³ per formula unit, formation energy −1.96 eV per formula unit

### Fe2AlSi
Space group Fm-3m (No. 225), 16 atoms in the conventional cell
Cell: a = 5.606 Å
Al ×4 at 0.0000 0.0000 0.0000
Fe ×8 at 0.2500 0.2500 0.7500
Si ×4 at 0.0000 0.0000 0.5000
Volume 44.0 Å³ per formula unit, formation energy −1.36 eV per formula unit

### Fe26Al79Si18
Space group P-1 (No. 2), 123 atoms in the conventional cell
Cell: a = 8.773 Å, b = 8.773 Å, c = 24.342 Å, α = 82.98 °, β = 82.98 °, γ = 70.71 °
Al: neighbours 0 to 3 Fe at 2.38–2.69 Å, 5 to 12 Al at 2.58–2.99 Å, 0 to 3 Si at 2.60–2.86 Å
Fe: neighbours 0 to 3 Si at 2.25–2.34 Å, 6 to 12 Al at 2.38–2.69 Å
Si: neighbours 2 Fe at 2.25–2.34 Å, 1 Si at 2.42–2.45 Å, 7 Al at 2.60–2.86 Å
Volume 1748.4 Å³ per formula unit, formation energy −32.06 eV per formula unit